# Relaxed crystal structures (computed, ±5 kJ/mol per atom)

### K2Al2H2Si3O10
Space group Fdd2 (No. 43), 152 atoms in the conventional cell
Cell: a = 19.188 Å, b = 19.704 Å, c = 6.365 Å
K ×16 at 0.6550 0.0982 0.6285
Al ×16 at 0.5543 0.0794 0.1185
Si ×8 at 0.5000 0.0000 0.5075
Si ×16 at 0.6662 0.1976 0.1329
H ×16 at 0.2696 0.0418 0.4621
O ×16 at 0.5941 0.1577 0.1126
O ×16 at 0.7166 0.1612 0.3007
O ×16 at 0.3034 0.2044 0.1232
O ×16 at 0.5970 0.0263 0.9415
O ×16 at 0.7045 0.1972 0.9005
Volume 300.8 Å³ per formula unit, formation energy -4713 kJ/mol

### KAl3H2Si3O12
Space group Cc (No. 9), 84 atoms in the conventional cell
Cell: a = 5.155 Å, b = 8.958 Å, c = 20.090 Å, β = 96.14 °
K ×4 at 0.0042 0.9033 0.2544
Al ×4 at 0.7529 0.9142 0.4985
Al ×4 at 0.2547 0.9215 0.9983
Al ×4 at 0.0370 0.5742 0.3665
Si ×4 at 0.5507 0.7459 0.3647
Si ×4 at 0.4499 0.7436 0.1354
Si ×4 at 0.9633 0.5731 0.1356
H ×4 at 0.1066 0.8645 0.4221
H ×4 at 0.8660 0.8461 0.0482
O ×4 at 0.0398 0.5519 0.4527
O ×4 at 0.9596 0.5644 0.0563
O ×4 at 0.0437 0.9367 0.4519
O ×4 at 0.9618 0.9387 0.0512
O ×4 at 0.6181 0.9049 0.3332
O ×4 at 0.4406 0.9087 0.1683
O ×4 at 0.2419 0.7179 0.3479
O ×4 at 0.7351 0.6766 0.1604
O ×4 at 0.7222 0.6205 0.3324
O ×4 at 0.2364 0.6442 0.1696
O ×4 at 0.6270 0.7468 0.4470
O ×4 at 0.3884 0.7502 0.0556
Volume 230.6 Å³ per formula unit, formation energy -6037 kJ/mol

### KAl3H2Si3O12
Space group P2/c (No. 13), 84 atoms in the conventional cell
Cell: a = 5.159 Å, b = 8.951 Å, c = 20.081 Å, β = 95.28 °
K ×2 at 0.0000 0.5986 0.7500
K ×2 at 0.5000 0.1087 0.7500
Al ×4 at 0.7493 0.0860 0.5011
Al ×4 at 0.9598 0.2621 0.6354
Al ×4 at 0.2478 0.5843 0.4993
Si ×4 at 0.9579 0.9317 0.6349
Si ×4 at 0.4779 0.4325 0.6357
Si ×4 at 0.4466 0.7586 0.6338
H ×4 at 0.8629 0.6574 0.5541
H ×4 at 0.3752 0.1453 0.5669
O ×4 at 0.9611 0.9435 0.5542
O ×4 at 0.8773 0.2508 0.5498
O ×4 at 0.9549 0.5653 0.5493
O ×4 at 0.9096 0.0868 0.6699
O ×4 at 0.7428 0.8109 0.6563
O ×4 at 0.2407 0.8673 0.6664
O ×4 at 0.4653 0.4501 0.5544
O ×4 at 0.3922 0.7522 0.5539
O ×4 at 0.4546 0.0579 0.5499
O ×4 at 0.4066 0.5960 0.6664
O ×4 at 0.2812 0.3072 0.6565
O ×4 at 0.7620 0.3917 0.6694
Volume 230.9 Å³ per formula unit, formation energy -6049 kJ/mol

### Ni9La2AlH2
Space group P1 (No. 1), 14 atoms in the conventional cell
Cell: a = 5.025 Å, b = 5.052 Å, c = 8.123 Å, α = 88.91 °, β = 89.07 °, γ = 61.18 °
La ×1 at 0.0057 0.0053 0.0070
La ×1 at 0.9903 0.9965 0.4837
Al ×1 at 0.5022 0.5040 0.7528
Ni ×1 at 0.6739 0.6692 0.0006
Ni ×1 at 0.6616 0.6606 0.5016
Ni ×1 at 0.4904 0.5161 0.2504
Ni ×1 at 0.3283 0.3460 0.0018
Ni ×1 at 0.9946 0.5171 0.7542
Ni ×1 at 0.4926 0.9938 0.2505
Ni ×1 at 0.9951 0.5034 0.2510
Ni ×1 at 0.3259 0.3447 0.5007
Ni ×1 at 0.5156 0.9968 0.7543
H ×1 at 0.6879 0.1612 0.2421
H ×1 at 0.2062 0.2084 0.6556
Volume 180.6 Å³ per formula unit, formation energy -431 kJ/mol

### Ni9La2AlH
Space group Amm2 (No. 38), 26 atoms in the conventional cell
Cell: a = 8.081 Å, b = 5.061 Å, c = 8.614 Å
La ×4 at 0.2660 0.0000 0.0102
Al ×2 at 0.0000 0.5000 0.0089
Ni ×4 at 0.2523 0.5000 0.8466
Ni ×2 at 0.5000 0.5000 0.0107
Ni ×4 at 0.2522 0.5000 0.1763
Ni ×4 at 0.0000 0.7554 0.7595
Ni ×4 at 0.5000 0.7503 0.2602
H ×2 at 0.0000 0.5000 0.6471
Volume 176.2 Å³ per formula unit, formation energy -435 kJ/mol

### Ni9La2AlH12
Space group Cm (No. 8), 48 atoms in the conventional cell
Cell: a = 9.008 Å, b = 5.621 Å, c = 8.377 Å, β = 92.70 °
La ×2 at 0.0193 0.0000 0.2281
La ×2 at 0.0052 0.0000 0.7398
Al ×2 at 0.5061 0.0000 0.9938
Ni ×2 at 0.6730 0.0000 0.2488
Ni ×2 at 0.3676 0.0000 0.2402
Ni ×2 at 0.6679 0.0000 0.7472
Ni ×2 at 0.3622 0.0000 0.7395
Ni ×4 at 0.2679 0.2462 0.4917
Ni ×2 at 0.5202 0.0000 0.4957
Ni ×4 at 0.2510 0.2472 0.9914
H ×4 at 0.4208 0.8133 0.3916
H ×2 at 0.2331 0.0000 0.5833
H ×4 at 0.6245 0.1876 0.5999
H ×2 at 0.8021 0.0000 0.4071
H ×4 at 0.2621 0.7535 0.1887
H ×2 at 0.2490 0.0000 0.8779
H ×4 at 0.5733 0.3065 0.9854
H ×2 at 0.7956 0.0000 0.9014
Volume 211.8 Å³ per formula unit, formation energy -586 kJ/mol